Relaxed crystal structures (computed, ±1.2 kcal/mol per atom)

### KInS2
Space group C2/c (No. 15), 64 atoms in the conventional cell
Cell: a = 10.938 Å, b = 10.937 Å, c = 14.921 Å, β = 100.60 °
K ×8; neighbours 8 S at 3.14–4.00 Å
K ×8; neighbours 8 S at 3.17–4.00 Å
In ×8; neighbours 4 S at 2.44 Å
In ×8; neighbours 4 S at 2.44 Å
S ×4; neighbours 2 In at 2.46 Å, 4 K at 3.27–3.35 Å
S ×4; neighbours 2 In at 2.46 Å, 4 K at 3.26–3.34 Å
S ×8; neighbours 2 In at 2.45 Å, 4 K at 3.15–4.00 Å
S ×8; neighbours 2 In at 2.45 Å, 4 K at 3.27–3.34 Å
S ×8; neighbours 2 In at 2.44 Å, 4 K at 3.14–4.00 Å
Volume 109.7 Å³ per formula unit, formation energy −106 kcal/mol

### LiEr2Ir
Space group Fm-3m (No. 225), 16 atoms in the conventional cell
Cell: a = 6.832 Å
Li ×4; neighbours 8 Er at 2.96 Å
Er ×8; neighbours 4 Li at 2.96 Å, 4 Ir at 2.96 Å, 6 Er at 3.42 Å
Ir ×4; neighbours 8 Er at 2.96 Å
Volume 79.7 Å³ per formula unit, formation energy −53 kcal/mol

### Er3Pt
Space group Pnma (No. 62), 16 atoms in the conventional cell
Cell: a = 7.029 Å, b = 9.285 Å, c = 6.334 Å
Er ×8; neighbours 3 Pt at 2.84–3.23 Å, 11 Er at 3.45–4.08 Å
Er ×4; neighbours 3 Pt at 2.77–3.78 Å, 12 Er at 3.45–4.08 Å
Pt ×4; neighbours 9 Er at 2.77–3.78 Å
Volume 103.3 Å³ per formula unit, formation energy −65 kcal/mol

### MnTe
Space group Fm-3m (No. 225), 8 atoms in the conventional cell
Cell: a = 5.836 Å
Mn ×4; neighbours 6 Te at 2.92 Å
Te ×4; neighbours 6 Mn at 2.92 Å
Volume 49.7 Å³ per formula unit, formation energy −26 kcal/mol

### Sc3NbP2S4O24
Space group P1 (No. 1), 102 atoms in the conventional cell
Cell: a = 8.685 Å, b = 8.696 Å, c = 22.360 Å, α = 89.80 °, β = 89.86 °, γ = 60.10 °
Sc: neighbours 6 O at 1.98–2.14 Å
Nb: neighbours 6 O at 1.84–2.07 Å
P: neighbours 4 O at 1.48–1.63 Å
S: neighbours 4 O at 1.45–1.52 Å
O: neighbours 0 to 1 S at 1.45–1.52 Å, 0 to 1 Sc at 1.98–2.14 Å, 0 to 1 P at 1.48–1.63 Å, 0 to 1 Nb at 1.84–2.07 Å
Volume 488.0 Å³ per formula unit, formation energy −1945 kcal/mol

### MgYIn
Space group P-62m (No. 189), 9 atoms in the conventional cell
Cell: a = 7.465 Å, c = 4.629 Å
Y ×3; neighbours 5 In at 3.20–3.24 Å, 6 Mg at 3.34–3.65 Å, 6 Y at 3.83–4.63 Å
Mg ×3; neighbours 4 In at 2.89–2.94 Å, 2 Mg at 3.13 Å, 6 Y at 3.34–3.65 Å
In ×2; neighbours 3 Mg at 2.89 Å, 6 Y at 3.20 Å
In ×1; neighbours 6 Mg at 2.94 Å, 3 Y at 3.24 Å
Volume 74.5 Å³ per formula unit, formation energy −35 kcal/mol